## Ag–F compounds (calculated, ±0.03 eV per atom of the compound)

| compound | F per Ag | formation energy per Ag (eV) | formation energy per F (eV) |
| --- | --- | --- | --- |
| Ag2F | 0.50 | −1.11 | −2.22 |
| AgF | 1.00 | −2.12 | −2.12 |
| Ag2F3 | 1.50 | −2.69 | −1.79 |
| AgF2 | 2.00 | −3.34 | −1.67 |
| Ag2F5 | 2.50 | −3.53 | −1.41 |
| Ag3F8 | 2.67 | −3.62 | −1.36 |
| AgF3 | 3.00 | −3.61 | −1.20 |

2 Ag2F + F2 → 4 AgF: −4.03 ± 0.16 eV, or −2.01 per F
4 AgF + F2 → 2 Ag2F3: −2.28 ± 0.2 eV, or −1.14 per F
4 AgF2 + F2 -> 2 Ag2F5: −0.76 ± 0.3 eV, or −0.38 per F
6 Ag2F5 + F2 → 4 Ag3F8: −1.04 ± 0.8 eV, or −0.52 per F

---

## Ag–Te compounds

Ag2Te: Te per Ag 0.50; formation energy per Ag -0.17 eV; formation energy per Te -0.34 eV. AgTe: Te per Ag 1.00; formation energy per Ag -0.16 eV; formation energy per Te -0.16 eV. AgTe3: Te per Ag 3.00; formation energy per Ag -0.11 eV; formation energy per Te -0.04 eV.

Ag2Te + Te -> 2 AgTe: 0.02 ± 0.15 eV, or 0.02 per Te

---

## Al–Te compounds (±0.7 kcal/mol per atom of the compound)

compound  Te per Al  formation energy per Al (kcal/mol)  formation energy per Te (kcal/mol)
Al2Te3    1.50       −33                                 −22
Al2Te5    2.50       −33                                 −13

Al2Te3 + 2 Te → Al2Te5: −1 ± 6 kcal/mol, or 0 per Te

---

## As–O compounds

compound  O per As  formation energy per As (kcal/mol)  formation energy per O (kcal/mol)
As2O3     1.50      −80                                 −53
AsO2      2.00      −95                                 −47
As2O5     2.50      −109                                −44

4 AsO2 + O2 -> 2 As2O5: −58 ± 6 kcal/mol, or −29 per O

---

## As–Se compounds (±0.03 eV per atom of the compound)

- As4Se3: Se per As 0.75, formation energy per As -0.13 eV, formation energy per Se -0.18 eV
- AsSe: Se per As 1.00, formation energy per As -0.23 eV, formation energy per Se -0.23 eV
- As2Se3: Se per As 1.50, formation energy per As -0.35 eV, formation energy per Se -0.23 eV

2 AsSe + Se -> As2Se3: -0.24 ± 0.19 eV, or -0.24 per Se

---

## As–Cl compounds (±0.7 kcal/mol per atom of the compound)

AsCl3: Cl per As 3.00; formation energy per As -78 kcal/mol; formation energy per Cl -26 kcal/mol. AsCl5: Cl per As 5.00; formation energy per As -82 kcal/mol; formation energy per Cl -16 kcal/mol.

AsCl3 + Cl2 → AsCl5: -4 ± 3 kcal/mol, or -2 per Cl